Crystal structures (calculated, ±0.7 kcal/mol per atom)

### Li4Co5Ti4O18
Space group Pbam (No. 55), 62 atoms in the conventional cell
Cell: a = 8.981 Å, b = 23.680 Å, c = 2.846 Å
Li ×4 at 0.6996 0.4892 0.0000
Li ×4 at 0.6708 0.6966 0.0000
Ti ×4 at 0.4912 0.5997 0.0000
Ti ×4 at 0.6916 0.3095 0.5000
Co ×2 at 0.5000 0.0000 0.0000
Co ×4 at 0.4679 0.8164 0.0000
Co ×4 at 0.6635 0.0814 0.5000
O ×4 at 0.4729 0.9206 0.0000
O ×4 at 0.5693 0.4466 0.5000
O ×4 at 0.5241 0.6597 0.5000
O ×4 at 0.6584 0.1599 0.5000
O ×4 at 0.6570 0.2564 0.0000
O ×4 at 0.6403 0.0022 0.5000
O ×4 at 0.5949 0.7957 0.5000
O ×4 at 0.7101 0.3631 0.0000
O ×4 at 0.6943 0.5773 0.0000
Volume 302.6 Å³ per formula unit, formation energy -1562 kcal/mol

---

### Li2Co2TiO5
Space group C2 (No. 5), 40 atoms in the conventional cell
Cell: a = 5.154 Å, b = 14.454 Å, c = 5.177 Å, β = 112.04 °
Li ×2 at 0.5000 0.3977 0.0000
Li ×2 at 0.5000 0.2990 0.5000
Li ×2 at 0.0000 0.4996 0.0000
Li ×2 at 0.0000 0.2029 0.5000
Ti ×2 at 0.0000 0.3037 0.0000
Ti ×2 at 0.0000 0.0006 0.5000
Co ×2 at 0.5000 0.1999 0.0000
Co ×2 at 0.5000 0.1050 0.5000
Co ×2 at 0.0000 0.0988 0.0000
Co ×2 at 0.0000 0.3969 0.5000
O ×4 at 0.7581 0.0930 0.2602
O ×4 at 0.7536 0.2049 0.7637
O ×4 at 0.2509 0.3995 0.2502
O ×4 at 0.7684 0.0000 0.7268
O ×4 at 0.2254 0.2997 0.7738
Volume 89.4 Å³ per formula unit, formation energy -507 kcal/mol

---

### Li3Co2TiO6
Space group Cm (No. 8), 24 atoms in the conventional cell
Cell: a = 12.665 Å, b = 2.891 Å, c = 5.826 Å, β = 103.45 °
Li ×2 at 0.5040 0.0000 0.5004
Li ×2 at 0.8235 0.0000 0.1775
Li ×2 at 0.6735 0.5000 0.8247
Ti ×2 at 0.9970 0.5000 0.9989
Co ×2 at 0.8328 0.0000 0.6583
Co ×2 at 0.6660 0.5000 0.3320
O ×2 at 0.8452 0.5000 0.9254
O ×2 at 0.6639 0.0000 0.5507
O ×2 at 0.6604 0.0000 0.1034
O ×2 at 0.5057 0.5000 0.2356
O ×2 at 0.5074 0.5000 0.7785
O ×2 at 0.8207 0.5000 0.4146
Volume 103.7 Å³ per formula unit, formation energy -605 kcal/mol

---

### Li2CoTi3O8
Space group R32 (No. 155), 42 atoms in the conventional cell
Cell: a = 5.893 Å, c = 14.639 Å
Li ×6 at 0.3333 0.6667 0.7894
Ti ×9 at 0.3333 0.2014 0.6667
Co ×3 at 0.6667 0.3333 0.8333
O ×6 at 0.3333 0.6667 0.9295
O ×18 at 0.5156 0.4907 0.7399
Volume 146.8 Å³ per formula unit, formation energy -908 kcal/mol
Same arrangement of atoms: Li2NiTi3O8, Li2FeTi3O8